## Relaxed crystal structure (calculated, machine-learned potential, ±0.05 eV/atom)

### Mg14NbZn
Space group Amm2 (No. 38), 32 atoms in the conventional cell
Cell: a = 10.040 Å, b = 6.221 Å, c = 10.905 Å
Mg ×2 at 0.0000 0.5000 0.6662; neighbours 12 Mg at 3.11–3.18 Å
Mg ×2 at 0.0000 0.0000 0.6661; neighbours 12 Mg at 3.11–3.16 Å
Mg ×4 at 0.5000 0.7462 0.4185; neighbours 8 Mg at 3.01–3.16 Å, 2 Zn at 3.10–3.18 Å, 2 Nb at 3.11–3.17 Å
Mg ×4 at 0.0000 0.7504 0.4174; neighbours 12 Mg at 3.11–3.20 Å
Mg ×8 at 0.2613 0.7537 0.5858; neighbours 1 Nb at 2.99 Å, 1 Zn at 3.00 Å, 10 Mg at 3.01–3.22 Å
Mg ×4 at 0.2575 0.0000 0.3293; neighbours 1 Zn at 3.02 Å, 11 Mg at 3.06–3.19 Å
Mg ×4 at 0.2543 0.5000 0.3284; neighbours 1 Nb at 3.01 Å, 11 Mg at 3.06–3.22 Å
Nb ×2 at 0.5000 0.0000 0.6706; neighbours 10 Mg at 2.99–3.17 Å, 2 Zn at 3.11 Å
Zn ×2 at 0.5000 0.5000 0.6658; neighbours 10 Mg at 3.00–3.18 Å, 2 Nb at 3.11 Å
Volume 340.6 Å³ per formula unit, formation energy 0.070 eV/atom